Crystal structures (calculated, machine-learned potential, ±0.05 eV/atom)

### Sc3Mo2Si3
Space group Amm2 (No. 38), 32 atoms in the conventional cell
Cell: a = 5.407 Å, b = 12.979 Å, c = 7.663 Å
Sc ×4; neighbours 5 Si at 2.61–2.91 Å, 5 Sc at 3.03–3.32 Å, 5 Mo at 3.24–3.34 Å
Sc ×8; neighbours 4 Sc at 2.66–3.32 Å, 6 Si at 2.68–2.76 Å, 4 Mo at 3.06–3.16 Å
Si ×2; neighbours 5 Mo at 2.56–2.85 Å, 4 Sc at 2.72 Å
Si ×4; neighbours 3 Mo at 2.53–2.67 Å, 6 Sc at 2.71–2.91 Å
Si ×2; neighbours 3 Mo at 2.60–2.87 Å, 6 Sc at 2.67 Å
Si ×4; neighbours 3 Mo at 2.54–2.85 Å, 6 Sc at 2.61–2.85 Å
Mo ×2; neighbours 5 Si at 2.53–2.87 Å, 8 Sc at 3.07–3.34 Å, 2 Mo at 3.61 Å
Mo ×4; neighbours 5 Si at 2.55–2.85 Å, 6 Sc at 3.06–3.32 Å, 4 Mo at 3.36–3.61 Å
Mo ×2; neighbours 5 Si at 2.54–2.85 Å, 6 Sc at 3.16–3.24 Å, 4 Mo at 3.36 Å
Volume 134.4 Å³ per formula unit, formation energy -0.453 eV/atom

### Sc2MoTl
Space group Fm-3m (No. 225), 16 atoms in the conventional cell
Cell: a = 6.811 Å
Sc ×8; neighbours 4 Mo at 2.95 Å, 4 Tl at 2.95 Å, 6 Sc at 3.41 Å
Tl ×4; neighbours 8 Sc at 2.95 Å, 6 Mo at 3.41 Å
Mo ×4; neighbours 8 Sc at 2.95 Å, 6 Tl at 3.41 Å
Volume 79.0 Å³ per formula unit, formation energy -0.029 eV/atom
Same arrangement of atoms: Sc2RhNi, Li2AgAu, LiTiPd2, LiPdAl2

### Mo9Se11
Space group Cmcm (No. 63), 80 atoms in the conventional cell
Cell: a = 11.996 Å, b = 13.064 Å, c = 10.969 Å
Mo ×16; neighbours 5 Se at 2.53–2.70 Å, 4 Mo at 2.66–2.76 Å
Mo ×8; neighbours 5 Se at 2.51–2.68 Å, 4 Mo at 2.66–2.75 Å
Mo ×4; neighbours 4 Se at 2.52–2.58 Å, 6 Mo at 2.69–2.76 Å
Mo ×8; neighbours 4 Se at 2.53–2.58 Å, 6 Mo at 2.69–2.75 Å
Se ×8; neighbours 3 Mo at 2.51–2.53 Å
Se ×16; neighbours 4 Mo at 2.53–2.62 Å
Se ×8; neighbours 4 Mo at 2.52–2.61 Å
Se ×8; neighbours 4 Mo at 2.56–2.70 Å
Se ×4; neighbours 4 Mo at 2.58–2.68 Å
Volume 429.7 Å³ per formula unit, formation energy -0.513 eV/atom